Relaxed crystal structures (calculated, ±0.05 eV/atom)

### AgH9O5
Space group P2_12_12_1 (No. 19), 60 atoms in the conventional cell
Cell: a = 6.150 Å, b = 6.362 Å, c = 12.881 Å
Ag ×4 at 0.9649 0.2992 0.7370; neighbours 6 O at 2.43–2.56 Å
H ×4 at 0.5624 0.2607 0.5567; neighbours 1 O at 0.97 Å
H ×4 at 0.6168 0.3434 0.9327; neighbours 1 O at 0.97 Å
H ×4 at 0.7219 0.4410 0.5174; neighbours 1 O at 1.00 Å
H ×4 at 0.4317 0.4763 0.4374; neighbours 1 O at 0.97 Å
H ×4 at 0.3006 0.4804 0.8933; neighbours 1 O at 0.99 Å
H ×4 at 0.8749 0.4505 0.3209; neighbours 1 O at 0.99 Å
H ×4 at 0.3053 0.5005 0.6025; neighbours 1 O at 0.97 Å
H ×4 at 0.6124 0.5321 0.6969; neighbours 1 O at 0.97 Å
H ×4 at 0.4226 0.4498 0.0536; neighbours 1 O at 1.00 Å
O ×4 at 0.5816 0.4119 0.5542; neighbours 2 H at 0.97–1.00 Å
O ×4 at 0.8065 0.4101 0.2545; neighbours 2 H at 0.97–0.99 Å, 2 Ag at 2.49 Å
O ×4 at 0.5625 0.4830 0.9464; neighbours 1 H at 0.97 Å
O ×4 at 0.1488 0.5081 0.8729; neighbours 2 H at 0.97 Å, 2 Ag at 2.43–2.47 Å
O ×4 at 0.3355 0.4406 0.1188; neighbours 2 H at 0.97–1.00 Å, 2 Ag at 2.53–2.56 Å
Volume 126.0 Å³ per formula unit, formation energy -0.967 eV/atom

### Ag2H2P2O7
Space group C2/c (No. 15), 104 atoms in the conventional cell
Cell: a = 12.456 Å, b = 6.969 Å, c = 14.993 Å, β = 112.52 °
Ag ×8 at 0.9424 0.7204 0.8498; neighbours 5 O at 2.40–2.54 Å
Ag ×8 at 0.6503 0.5238 0.8481; neighbours 5 O at 2.45–2.51 Å
P ×8 at 0.7164 0.0260 0.8936; neighbours 4 O at 1.50–1.59 Å
P ×8 at 0.9279 0.2085 0.8980; neighbours 4 O at 1.49–1.59 Å
H ×8 at 0.8716 0.6057 0.0180; neighbours 1 O at 1.02 Å
H ×8 at 0.8264 0.6331 0.2660; neighbours 1 O at 1.02 Å
O ×8 at 0.8421 0.1200 0.9433; neighbours 2 P at 1.59 Å
O ×8 at 0.9692 0.7268 0.0167; neighbours 1 P at 1.49 Å, 1 Ag at 2.40 Å
O ×8 at 0.8024 0.5216 0.0120; neighbours 1 H at 1.02 Å, 1 P at 1.56 Å, 1 Ag at 2.46 Å
O ×8 at 0.1382 0.3883 0.6610; neighbours 1 H at 1.02 Å, 1 P at 1.57 Å, 1 Ag at 2.50 Å
O ×8 at 0.2751 0.8464 0.6594; neighbours 1 P at 1.51 Å, 1 Ag at 2.45 Å
O ×8 at 0.1320 0.3273 0.3320; neighbours 1 P at 1.50 Å, 3 Ag at 2.46–2.54 Å
O ×8 at 0.9479 0.9341 0.3310; neighbours 1 P at 1.50 Å, 3 Ag at 2.43–2.51 Å
Volume 150.3 Å³ per formula unit, formation energy -1.683 eV/atom

### AgH5S2O9
Space group P2_1/c (No. 14), 68 atoms in the conventional cell
Cell: a = 6.905 Å, b = 13.020 Å, c = 8.147 Å, β = 104.93 °
Ag ×4 at 0.8988 0.0356 0.2209; neighbours 6 O at 2.45–2.62 Å
H ×4 at 0.3208 0.7758 0.0395; neighbours 1 O at 1.01 Å
H ×4 at 0.4460 0.7032 0.2000; neighbours 1 O at 1.00 Å
H ×4 at 0.4701 0.8289 0.2114; neighbours 1 O at 1.00 Å
H ×4 at 0.8451 0.7798 0.0376; neighbours 1 O at 1.00 Å
H ×4 at 0.3575 0.0721 0.4755; neighbours 1 O at 0.99 Å
S ×4 at 0.9943 0.6957 0.8824; neighbours 4 O at 1.44–1.56 Å
S ×4 at 0.3953 0.0214 0.2348; neighbours 4 O at 1.43–1.56 Å
O ×4 at 0.4477 0.7682 0.1340; neighbours 3 H at 1.00 Å
O ×4 at 0.8068 0.7424 0.9271; neighbours 1 H at 1.00 Å, 1 S at 1.56 Å
O ×4 at 0.1354 0.7803 0.8848; neighbours 1 S at 1.47 Å, 1 Ag at 2.54 Å
O ×4 at 0.0805 0.6174 0.0042; neighbours 1 S at 1.44 Å, 1 Ag at 2.45 Å
O ×4 at 0.9130 0.6544 0.7125; neighbours 1 S at 1.46 Å, 1 Ag at 2.48 Å
O ×4 at 0.2798 0.0730 0.3545; neighbours 1 H at 0.99 Å, 1 S at 1.56 Å, 1 Ag at 2.62 Å
O ×4 at 0.5395 0.0963 0.2057; neighbours 1 S at 1.46 Å, 1 Ag at 2.58 Å
O ×4 at 0.4987 0.9312 0.3262; neighbours 1 S at 1.47 Å
O ×4 at 0.2415 0.9939 0.0868; neighbours 1 S at 1.43 Å, 1 Ag at 2.47 Å
Volume 176.9 Å³ per formula unit, formation energy -1.235 eV/atom

* * *

Relaxed crystal structures (±5 kJ/mol per atom)

### Ag2H4TeO6
Space group Fdd2 (No. 43), 104 atoms in the conventional cell
Cell: a = 6.402 Å, b = 18.612 Å, c = 8.866 Å
Ag ×16; neighbours 4 O at 2.22–2.55 Å
Te ×8; neighbours 6 O at 1.87–1.95 Å
H ×16; neighbours 1 O at 1.01 Å
H ×16; neighbours 1 O at 1.00 Å
O ×16; neighbours 1 Te at 1.87 Å, 1 Ag at 2.28 Å
O ×16; neighbours 1 H at 1.01 Å, 1 Te at 1.95 Å, 2 Ag at 2.47–2.55 Å
O ×16; neighbours 1 H at 1.00 Å, 1 Te at 1.94 Å, 1 Ag at 2.22 Å
Volume 132.1 Å³ per formula unit, formation energy -1131 kJ/mol

### HfAg
Space group P4/nmm (No. 129), 4 atoms in the conventional cell
Cell: a = 3.410 Å, c = 6.549 Å
Hf ×2; neighbours 6 Ag at 2.90–3.48 Å, 8 Hf at 3.05–3.41 Å
Ag ×2; neighbours 8 Ag at 2.82–3.41 Å, 6 Hf at 2.90–3.48 Å
Volume 38.1 Å³ per formula unit, formation energy -23 kJ/mol

### Hf2Ag
Space group I4/mmm (No. 139), 6 atoms in the conventional cell
Cell: a = 3.210 Å, c = 11.801 Å
Hf ×4; neighbours 5 Ag at 2.98–3.97 Å, 9 Hf at 3.05–3.87 Å
Ag ×2; neighbours 10 Hf at 2.98–3.97 Å, 4 Ag at 3.21 Å
Volume 60.8 Å³ per formula unit, formation energy -30 kJ/mol

### Hf3Ag
Space group Pm-3m (No. 221), 4 atoms in the conventional cell
Cell: a = 4.338 Å
Hf ×3; neighbours 14 Hf at 3.07–4.34 Å, 4 Ag at 3.07 Å
Ag ×1; neighbours 12 Hf at 3.07 Å
Volume 81.6 Å³ per formula unit, formation energy 49 kJ/mol